Crystal structures (computed, machine-learned potential, ±0.7 kcal/mol per atom)

### Sb4Se3S3
Space group Pmc2_1 (No. 26), 20 atoms in the conventional cell
Cell: a = 3.879 Å, b = 11.336 Å, c = 11.402 Å
Sb ×2 at 0.0000 0.2074 0.6521; neighbours 3 Se at 2.59–2.95 Å, 2 S at 2.68 Å
Sb ×2 at 0.5000 0.2902 0.3472; neighbours 5 Se at 2.59–2.95 Å
Sb ×2 at 0.5000 0.9219 0.5328; neighbours 3 S at 2.52–2.56 Å
Sb ×2 at 0.0000 0.5873 0.4719; neighbours 2 S at 2.55 Å, 1 Se at 2.66 Å
Se ×2 at 0.0000 0.4518 0.2817; neighbours 3 Sb at 2.66–2.77 Å
Se ×2 at 0.5000 0.3785 0.5569; neighbours 3 Sb at 2.59–2.95 Å
Se ×2 at 0.0000 0.1190 0.4430; neighbours 3 Sb at 2.59–2.95 Å
S ×2 at 0.0000 0.8099 0.6276; neighbours 2 Sb at 2.56 Å
S ×2 at 0.5000 0.6975 0.3768; neighbours 2 Sb at 2.55 Å
S ×2 at 0.5000 0.0549 0.7100; neighbours 3 Sb at 2.52–2.68 Å
Volume 250.7 Å³ per formula unit, formation energy -65 kcal/mol

### SmSbS
Space group P4/nmm (No. 129), 6 atoms in the conventional cell, origin choice 2
Cell: a = 4.067 Å, c = 8.677 Å
Sm ×2 at 0.7500 0.7500 0.6930; neighbours 5 S at 2.79–2.93 Å, 4 Sb at 3.35 Å
Sb ×2 at 0.2500 0.7500 0.0000; neighbours 4 Sb at 2.88 Å, 4 Sm at 3.35 Å
S ×2 at 0.7500 0.7500 0.3710; neighbours 5 Sm at 2.79–2.93 Å
Volume 71.8 Å³ per formula unit, formation energy -117 kcal/mol

### Sm3Sb4S9
Space group P2_1/c (No. 14), 64 atoms in the conventional cell
Cell: a = 3.904 Å, b = 23.931 Å, c = 15.794 Å, β = 90.09 °
Sm ×4 at 0.2513 0.0656 0.3726; neighbours 8 S at 2.82–3.24 Å
Sm ×4 at 0.2476 0.1808 0.1859; neighbours 8 S at 2.84–3.04 Å
Sm ×4 at 0.2401 0.2343 0.4683; neighbours 8 S at 2.81–3.18 Å
Sb ×4 at 0.1454 0.5035 0.3538; neighbours 3 S at 2.46–2.91 Å
Sb ×4 at 0.1447 0.9087 0.0412; neighbours 2 S at 2.48–2.53 Å
Sb ×4 at 0.2404 0.9061 0.3955; neighbours 4 S at 2.52–2.80 Å
Sb ×4 at 0.1929 0.8269 0.2366; neighbours 5 S at 2.44–2.92 Å
S ×4 at 0.2486 0.6042 0.2422; neighbours 4 Sm at 2.82–2.92 Å
S ×4 at 0.2505 0.6392 0.0398; neighbours 1 Sb at 2.52 Å, 4 Sm at 2.97–3.02 Å
S ×4 at 0.2556 0.7062 0.4398; neighbours 4 Sm at 2.81–2.86 Å
S ×4 at 0.2471 0.7303 0.1880; neighbours 1 Sb at 2.44 Å, 4 Sm at 3.02–3.18 Å
S ×4 at 0.2616 0.0760 0.0773; neighbours 2 Sb at 2.48–2.59 Å, 1 Sm at 3.04 Å
S ×4 at 0.2534 0.4686 0.0566; neighbours 2 Sb at 2.56–2.59 Å, 3 Sm at 3.02–3.24 Å
S ×4 at 0.2765 0.9768 0.2550; neighbours 3 Sb at 2.46–2.91 Å, 1 Sm at 2.82 Å
S ×4 at 0.2579 0.3024 0.1521; neighbours 2 Sb at 2.56–2.83 Å, 2 Sm at 2.96–3.03 Å
S ×4 at 0.2506 0.3411 0.3845; neighbours 3 Sb at 2.53–2.92 Å, 1 Sm at 2.88 Å
Volume 368.9 Å³ per formula unit, formation energy -416 kcal/mol

### Sn5Sb2S9
Space group Pca2_1 (No. 29), 64 atoms in the conventional cell
Cell: a = 11.451 Å, b = 11.354 Å, c = 11.407 Å
Sn ×4 at 0.0097 0.2534 0.4931; neighbours 6 S at 2.51–2.63 Å
Sn ×4 at 0.7796 0.9201 0.5670; neighbours 7 S at 2.62–3.42 Å
Sn ×4 at 0.3315 0.5879 0.9426; neighbours 6 S at 2.65–3.31 Å
Sn ×4 at 0.9425 0.0567 0.8394; neighbours 6 S at 2.61–3.35 Å
Sn ×4 at 0.4288 0.4632 0.6630; neighbours 7 S at 2.60–3.34 Å
Sb ×4 at 0.6604 0.2056 0.7236; neighbours 3 S at 2.45–2.50 Å
Sb ×4 at 0.1439 0.3024 0.8337; neighbours 4 S at 2.47–2.84 Å
S ×4 at 0.7063 0.2001 0.9367; neighbours 1 Sb at 2.49 Å, 3 Sn at 2.63–3.35 Å
S ×4 at 0.2186 0.3006 0.5406; neighbours 3 Sn at 2.51–3.34 Å, 1 Sb at 2.84 Å
S ×4 at 0.5521 0.9591 0.5466; neighbours 4 Sn at 2.54–3.42 Å
S ×4 at 0.0483 0.5369 0.9486; neighbours 4 Sn at 2.52–3.29 Å
S ×4 at 0.6760 0.9161 0.8248; neighbours 1 Sb at 2.51 Å, 3 Sn at 2.70–3.17 Å
S ×4 at 0.4528 0.6977 0.7027; neighbours 4 Sn at 2.54–3.31 Å, 1 Sb at 2.65 Å
S ×4 at 0.0458 0.1958 0.2787; neighbours 1 Sb at 2.45 Å, 4 Sn at 2.57–3.40 Å
S ×4 at 0.4968 0.7475 0.9838; neighbours 1 Sb at 2.47 Å, 4 Sn at 2.66–3.36 Å
S ×4 at 0.6679 0.4202 0.6750; neighbours 1 Sb at 2.50 Å, 3 Sn at 2.65–3.27 Å
Volume 370.7 Å³ per formula unit, formation energy -163 kcal/mol